## Relaxed crystal structures (calculated, ±0.03 eV per atom)

Na3Cr2P3S12
Space group P2_1/c (No. 14), 80 atoms in the conventional cell
Cell: a = 9.688 Å, b = 11.020 Å, c = 19.211 Å, β = 116.34 °
Na ×4 at 0.1937 0.3733 0.6962; neighbours 6 S at 2.83–3.27 Å
Na ×4 at 0.3041 0.4215 0.3492; neighbours 6 S at 2.83–3.34 Å
Na ×4 at 0.2982 0.4097 0.0505; neighbours 5 S at 2.87–3.00 Å
Cr ×4 at 0.2144 0.7722 0.2879; neighbours 6 S at 2.37–2.45 Å
Cr ×4 at 0.8009 0.2793 0.4011; neighbours 6 S at 2.37–2.47 Å
P ×4 at 0.4721 0.6295 0.7502; neighbours 4 S at 2.00–2.09 Å
P ×4 at 0.2164 0.7571 0.9452; neighbours 4 S at 2.03–2.05 Å
P ×4 at 0.0638 0.3165 0.8642; neighbours 4 S at 1.98–2.10 Å
S ×4 at 0.3745 0.9511 0.1430; neighbours 1 P at 2.05 Å, 1 Cr at 2.43 Å, 2 Na at 3.07 Å
S ×4 at 0.9630 0.3939 0.7559; neighbours 1 P at 2.05 Å, 1 Cr at 2.39 Å, 2 Na at 2.94–3.20 Å
S ×4 at 0.7020 0.8681 0.2995; neighbours 1 P at 2.00 Å, 3 Na at 2.83–2.92 Å
S ×4 at 0.6284 0.3020 0.7734; neighbours 1 P at 2.09 Å, 2 Cr at 2.44 Å
S ×4 at 0.6571 0.1700 0.4527; neighbours 1 P at 2.03 Å, 1 Cr at 2.37 Å, 1 Na at 2.91 Å
S ×4 at 0.9597 0.1444 0.8395; neighbours 1 P at 2.10 Å, 2 Cr at 2.45 Å, 2 Na at 3.27–3.34 Å
S ×4 at 0.2910 0.3085 0.9110; neighbours 1 P at 1.98 Å, 2 Na at 2.83–2.87 Å
S ×4 at 0.6143 0.0539 0.6803; neighbours 1 P at 2.04 Å, 1 Cr at 2.43 Å, 2 Na at 3.00–3.02 Å
S ×4 at 0.0221 0.6128 0.0653; neighbours 1 P at 2.03 Å, 1 Cr at 2.40 Å, 1 Na at 2.92 Å
S ×4 at 0.3606 0.6633 0.4065; neighbours 1 P at 2.05 Å, 1 Cr at 2.40 Å, 1 Na at 2.84 Å
S ×4 at 0.9158 0.3745 0.5278; neighbours 1 P at 2.04 Å, 1 Cr at 2.42 Å, 1 Na at 3.16 Å
S ×4 at 0.9103 0.3587 0.1419; neighbours 1 P at 2.03 Å, 1 Cr at 2.37 Å
Volume 459.5 Å³ per formula unit, formation energy -15.89 eV per formula unit

---

Li4Co3FeO8
Space group P1 (No. 1), 16 atoms in the conventional cell
Cell: a = 4.982 Å, b = 5.483 Å, c = 6.298 Å, α = 89.75 °, β = 89.92 °, γ = 89.82 °
Li ×1 at 0.9957 0.0828 0.6251; neighbours 4 O at 1.96–1.98 Å
Li ×1 at 0.4938 0.4178 0.1240; neighbours 4 O at 1.96–2.00 Å
Li ×1 at 0.9950 0.5815 0.8745; neighbours 4 O at 1.96 Å
Li ×1 at 0.4946 0.9178 0.3757; neighbours 4 O at 1.94–1.99 Å
Fe ×1 at 0.4987 0.9181 0.8744; neighbours 4 O at 1.86 Å
Co ×1 at 0.9983 0.0842 0.1299; neighbours 4 O at 1.84–1.87 Å
Co ×1 at 0.4953 0.4160 0.6257; neighbours 4 O at 1.84–1.86 Å
Co ×1 at 0.9970 0.5825 0.3730; neighbours 4 O at 1.84–1.86 Å
O ×1 at 0.3726 0.0766 0.1163; neighbours 1 Fe at 1.86 Å, 1 Co at 1.87 Å, 2 Li at 1.94–1.97 Å
O ×1 at 0.3935 0.0932 0.6321; neighbours 1 Co at 1.84 Å, 1 Fe at 1.87 Å, 2 Li at 1.95–1.98 Å
O ×1 at 0.8941 0.4058 0.1356; neighbours 2 Co at 1.84–1.86 Å, 2 Li at 1.97–2.00 Å
O ×1 at 0.8689 0.4238 0.6136; neighbours 2 Co at 1.86 Å, 2 Li at 1.96 Å
O ×1 at 0.3705 0.5762 0.3846; neighbours 2 Co at 1.86 Å, 2 Li at 1.96–1.97 Å
O ×1 at 0.3908 0.5931 0.8617; neighbours 1 Co at 1.85 Å, 1 Fe at 1.87 Å, 2 Li at 1.97 Å
O ×1 at 0.8938 0.9058 0.3656; neighbours 2 Co at 1.84 Å, 2 Li at 1.97–1.99 Å
O ×1 at 0.8738 0.9249 0.8884; neighbours 1 Co at 1.87 Å, 1 Fe at 1.87 Å, 2 Li at 1.96 Å
Volume 172.0 Å³ per formula unit, formation energy -26.58 eV per formula unit

---

LiCuF3
Space group P6_122 (No. 178), 30 atoms in the conventional cell
Cell: a = 4.936 Å, c = 13.946 Å
Li ×6 at 0.0326 0.9674 0.4167; neighbours 6 F at 1.91–2.03 Å
Cu ×6 at 0.3086 0.6914 0.9167; neighbours 6 F at 1.91–2.27 Å
F ×6 at 0.2864 0.0000 0.0000; neighbours 2 Cu at 1.96 Å, 2 Li at 2.03 Å
F ×12 at 0.3022 0.9373 0.3248; neighbours 2 Li at 1.91–1.95 Å, 2 Cu at 1.91–2.27 Å
Volume 49.0 Å³ per formula unit, formation energy -11.82 eV per formula unit
Same arrangement of atoms: LiAgF3

---

NS
Space group P2_1/c (No. 14), 32 atoms in the conventional cell
Cell: a = 8.565 Å, b = 6.996 Å, c = 11.843 Å, β = 132.83 °
S ×4 at 0.2985 0.0740 0.9947; neighbours 2 N at 1.63 Å
S ×4 at 0.9477 0.2927 0.8487; neighbours 2 N at 1.62 Å
S ×4 at 0.2094 0.1997 0.1496; neighbours 2 N at 1.62 Å
S ×4 at 0.3134 0.4540 0.0384; neighbours 2 N at 1.62 Å
N ×4 at 0.9651 0.2368 0.9904; neighbours 2 S at 1.62 Å
N ×4 at 0.4198 0.2734 0.0258; neighbours 2 S at 1.62 Å
N ×4 at 0.3324 0.3970 0.1811; neighbours 2 S at 1.62 Å
N ×4 at 0.0536 0.1136 0.8353; neighbours 2 S at 1.62 Å
Volume 32.5 Å³ per formula unit, formation energy 1.42 eV per formula unit

---

NaScW2O8
Space group P2/c (No. 13), 24 atoms in the conventional cell
Cell: a = 10.015 Å, b = 5.733 Å, c = 5.001 Å, β = 91.12 °
Na ×2 at 0.0000 0.3096 0.2500; neighbours 6 O at 2.30–2.40 Å
Sc ×2 at 0.5000 0.3161 0.2500; neighbours 6 O at 2.03–2.23 Å
W ×4 at 0.7425 0.1809 0.7475; neighbours 6 O at 1.72–2.22 Å
O ×4 at 0.8572 0.6245 0.3801; neighbours 1 W at 1.72 Å, 2 Na at 2.35–2.40 Å
O ×4 at 0.8344 0.0946 0.4438; neighbours 2 W at 1.86–2.07 Å, 1 Na at 2.30 Å
O ×4 at 0.6311 0.1101 0.0549; neighbours 2 W at 1.96–2.22 Å, 1 Sc at 2.03 Å
O ×4 at 0.6136 0.6216 0.0998; neighbours 1 W at 1.86 Å, 2 Sc at 2.10–2.23 Å
Volume 143.5 Å³ per formula unit, formation energy -31.96 eV per formula unit

---

Na2ZnLaPS2O12
Space group Cc (No. 9), 228 atoms in the conventional cell
Cell: a = 14.010 Å, b = 9.420 Å, c = 23.505 Å, β = 99.45 °
Na ×4 at 0.7028 0.5765 0.2405; neighbours 7 O at 2.30–2.56 Å
Na ×4 at 0.1036 0.6912 0.6514; neighbours 5 O at 2.22–2.75 Å
Na ×4 at 0.0846 0.7943 0.9973; neighbours 7 O at 2.36–2.85 Å
Na ×4 at 0.9923 0.8799 0.4921; neighbours 6 O at 2.20–2.97 Å
Na ×4 at 0.8908 0.5962 0.8312; neighbours 6 O at 2.33–3.04 Å
Na ×4 at 0.2456 0.6129 0.1835; neighbours 8 O at 2.35–3.03 Å
La ×4 at 0.9948 0.0705 0.6552; neighbours 7 O at 2.38–2.79 Å
La ×4 at 0.8622 0.4889 0.9828; neighbours 9 O at 2.39–2.88 Å
La ×4 at 0.1749 0.4307 0.3318; neighbours 8 O at 2.29–2.62 Å
Zn ×4 at 0.9861 0.9540 0.3341; neighbours 5 O at 1.96–2.16 Å
Zn ×4 at 0.8330 0.6012 0.6442; neighbours 4 O at 1.89–2.07 Å
Zn ×4 at 0.1742 0.3629 0.0100; neighbours 4 O at 1.94–2.00 Å
P ×4 at 0.9720 0.2260 0.2443; neighbours 4 O at 1.51–1.57 Å
P ×4 at 0.6790 0.4295 0.5801; neighbours 4 O at 1.52–1.55 Å
P ×4 at 0.0071 0.3447 0.9070; neighbours 4 O at 1.52–1.58 Å
S ×4 at 0.1498 0.7943 0.2611; neighbours 4 O at 1.44–1.50 Å
S ×4 at 0.3198 0.3200 0.2465; neighbours 4 O at 1.44–1.49 Å
S ×4 at 0.2984 0.3585 0.5553; neighbours 4 O at 1.47 Å
S ×4 at 0.0028 0.4235 0.6036; neighbours 4 O at 1.45–1.51 Å
S ×4 at 0.6595 0.3730 0.8874; neighbours 4 O at 1.45–1.48 Å
S ×4 at 0.8512 0.8295 0.9429; neighbours 4 O at 1.45–1.51 Å
O ×4 at 0.9439 0.1233 0.2879; neighbours 1 P at 1.51 Å, 1 Zn at 1.96 Å, 1 Na at 2.97 Å
O ×4 at 0.0525 0.8459 0.2695; neighbours 1 S at 1.49 Å, 1 Zn at 2.16 Å, 1 La at 2.79 Å
O ×4 at 0.3453 0.3841 0.3051; neighbours 1 S at 1.49 Å, 1 Zn at 2.08 Å, 1 La at 2.60 Å
O ×4 at 0.0342 0.8511 0.7040; neighbours 1 P at 1.57 Å, 2 Na at 2.27–2.47 Å, 1 La at 2.38 Å
O ×4 at 0.3555 0.5886 0.7034; neighbours 1 S at 1.48 Å, 1 La at 2.42 Å, 1 Na at 2.44 Å
O ×4 at 0.1544 0.1692 0.6994; neighbours 1 S at 1.50 Å, 2 Na at 2.48–2.56 Å, 1 La at 2.49 Å
O ×4 at 0.2584 0.2603 0.5945; neighbours 1 S at 1.48 Å, 1 Zn at 2.07 Å, 1 Na at 2.44 Å
O ×4 at 0.9397 0.5544 0.5978; neighbours 1 S at 1.51 Å, 1 Zn at 2.04 Å, 1 Na at 2.75 Å, 1 La at 2.77 Å
O ×4 at 0.7396 0.4528 0.6403; neighbours 1 P at 1.54 Å, 1 Zn at 1.91 Å, 1 Na at 2.51 Å
O ×4 at 0.8516 0.2229 0.0174; neighbours 1 S at 1.47 Å, 1 Na at 2.36 Å, 1 La at 2.65 Å
O ×4 at 0.7278 0.5053 0.0333; neighbours 1 P at 1.52 Å, 1 La at 2.39 Å, 1 Na at 2.85 Å
O ×4 at 0.9938 0.6356 0.0449; neighbours 1 S at 1.48 Å, 1 Na at 2.36 Å, 1 La at 2.56 Å
O ×4 at 0.1856 0.7401 0.9203; neighbours 1 S at 1.48 Å, 1 Na at 2.53 Å, 1 La at 2.61 Å
O ×4 at 0.7798 0.7694 0.9780; neighbours 1 S at 1.51 Å, 1 Zn at 1.97 Å, 1 La at 2.88 Å
O ×4 at 0.0373 0.3664 0.9742; neighbours 1 P at 1.58 Å, 1 Zn at 1.96 Å, 1 Na at 2.46 Å, 1 La at 2.75 Å
O ×4 at 0.6667 0.6593 0.3269; neighbours 1 S at 1.47 Å, 1 Na at 2.31 Å, 1 La at 2.56 Å
O ×4 at 0.0744 0.5686 0.3762; neighbours 1 P at 1.52 Å, 1 La at 2.29 Å, 1 Na at 3.04 Å
O ×4 at 0.3016 0.5834 0.3958; neighbours 1 S at 1.46 Å, 1 La at 2.57 Å
O ×4 at 0.0597 0.0914 0.3939; neighbours 1 S at 1.47 Å, 1 Zn at 2.06 Å, 1 Na at 2.63 Å
O ×4 at 0.0113 0.8139 0.3963; neighbours 1 P at 1.52 Å, 1 Zn at 1.96 Å, 1 Na at 2.39 Å
O ×4 at 0.9249 0.0909 0.4804; neighbours 1 S at 1.45 Å, 2 Na at 2.20–2.46 Å
O ×4 at 0.3632 0.4600 0.5900; neighbours 1 S at 1.47 Å, 1 La at 2.43 Å, 1 Na at 3.03 Å
O ×4 at 0.9645 0.3232 0.6416; neighbours 1 S at 1.46 Å, 1 La at 2.43 Å
O ×4 at 0.5785 0.4994 0.5784; neighbours 1 P at 1.55 Å, 1 La at 2.40 Å, 2 Na at 2.46–2.73 Å
O ×4 at 0.8767 0.7254 0.7060; neighbours 1 P at 1.55 Å, 1 Zn at 1.89 Å, 1 Na at 2.38 Å
O ×4 at 0.8537 0.3238 0.7457; neighbours 1 S at 1.44 Å, 1 Na at 2.30 Å
O ×4 at 0.7263 0.6321 0.7982; neighbours 1 S at 1.44 Å, 2 Na at 2.33–2.38 Å
O ×4 at 0.7227 0.4903 0.9090; neighbours 1 S at 1.45 Å, 1 La at 2.39 Å
O ×4 at 0.8955 0.7012 0.9216; neighbours 1 S at 1.48 Å, 1 Na at 2.33 Å, 1 La at 2.55 Å
O ×4 at 0.9040 0.4026 0.8944; neighbours 1 P at 1.53 Å, 1 Na at 2.34 Å, 1 La at 2.39 Å
O ×4 at 0.2163 0.5647 0.0216; neighbours 1 S at 1.47 Å, 1 Zn at 2.00 Å, 1 Na at 2.84 Å
O ×4 at 0.1618 0.2314 0.0721; neighbours 1 P at 1.54 Å, 1 Zn at 1.94 Å, 2 Na at 2.27–2.97 Å
O ×4 at 0.1015 0.5358 0.1260; neighbours 1 S at 1.45 Å, 2 Na at 2.22–2.35 Å
O ×4 at 0.0237 0.3568 0.2728; neighbours 1 P at 1.53 Å, 1 La at 2.44 Å, 1 Na at 2.53 Å
O ×4 at 0.1591 0.6397 0.2665; neighbours 1 S at 1.47 Å, 1 Na at 2.47 Å, 1 La at 2.48 Å
O ×4 at 0.2123 0.3290 0.2342; neighbours 1 S at 1.49 Å, 3 Na at 2.27–3.00 Å, 1 La at 2.62 Å
Volume 255.0 Å³ per formula unit, formation energy -44.20 eV per formula unit